Crystal structures of MgCu2V4S8 (calculated, ±2 kcal/mol)

a) R-3m, 252.0 Å³ per formula unit, relative energy 0.0 kcal/mol; a = 6.945 Å, c = 18.098 Å
   Mg: 6 S at 2.56 Å
   V: 6 S at 2.39–2.46 Å
   Cu: 4 S at 2.18–2.35 Å
   S: 1 Cu at 2.18–2.35 Å, 3 V at 2.39–2.46 Å, 0 to 1 Mg at 2.56 Å
b) C2, 260.7 Å³ per formula unit, relative energy 52.2 kcal/mol; a = 9.562 Å, b = 8.874 Å, c = 7.762 Å, β = 127.7 °
   Mg: 6 S at 2.37–2.93 Å
   V: 5 S at 2.27–2.45 Å, 2 V at 2.58–2.86 Å
   Cu: 4 S at 2.27–2.35 Å
   S: 1 Cu at 2.27–2.35 Å, 2 to 3 V at 2.27–2.45 Å, 0 to 1 Mg at 2.37–2.93 Å

* * *

Crystal structures of MgCu2W2O8 (±7 meV/atom)

1) P1, 178.6 Å³ per formula unit, energy above the lowest 93 meV/atom; a = 5.071 Å, b = 6.168 Å, c = 6.263 Å, α = 82.5 °, β = 66.9 °, γ = 88.4 °
   Mg: 6 O at 2.06–2.20 Å
   Cu: 2 O at 1.83 Å
   W: 6 O at 1.79–2.38 Å
   O: 1 to 2 W at 1.79–2.38 Å, 0 to 1 Cu at 1.83 Å, 0 to 1 Mg at 2.06–2.20 Å

2) P2, 161.1 Å³ per formula unit, energy above the lowest 32 meV/atom; a = 4.791 Å, b = 6.843 Å, c = 5.000 Å, β = 100.7 °
   Mg: 6 O at 1.99–2.17 Å
   Cu: 2 to 4 O at 1.83–2.15 Å
   W: 6 O at 1.79–2.19 Å
   O: 1 to 2 W at 1.79–2.19 Å, 0 to 2 Cu at 1.83–2.15 Å, 0 to 1 Mg at 1.99–2.17 Å

3) P-1, 141.8 Å³ per formula unit, energy above the lowest 0 meV/atom; a = 5.010 Å, b = 5.726 Å, c = 5.950 Å, α = 110.0 °, β = 91.3 °, γ = 115.5 °
   Mg: 6 O at 2.06–2.16 Å
   Cu: 4 O at 1.99–2.30 Å
   W: 6 O at 1.78–2.21 Å
   O: 1 to 2 W at 1.78–2.21 Å, 0 to 2 Cu at 1.99–2.30 Å, 0 to 1 Mg at 2.06–2.16 Å